Relaxed crystal structures (calculated, ±6 kJ/mol per atom)

Tb3Np
Space group P6_3/mmc (No. 194), 8 atoms in the conventional cell
Cell: a = 7.028 Å, c = 5.626 Å
Tb ×6 at 0.1686 0.3372 0.2500; neighbours 4 Np at 3.45–3.51 Å, 8 Tb at 3.47–3.55 Å
Np ×2 at 0.3333 0.6667 0.7500; neighbours 12 Tb at 3.45–3.51 Å
Volume 120.3 Å³ per formula unit, formation energy 62 kJ/mol
Same arrangement of atoms: NaSn3, NaSr3, VHg3, Ho3Lu

---

ZnP2O6
Space group C2/c (No. 15), 36 atoms in the conventional cell
Cell: a = 9.702 Å, b = 8.846 Å, c = 4.952 Å, β = 108.28 °
Zn ×4 at 0.0000 0.1170 0.7500; neighbours 6 O at 2.00–2.20 Å
P ×8 at 0.2129 0.4103 0.7395; neighbours 4 O at 1.48–1.59 Å
O ×8 at 0.1501 0.2570 0.6906; neighbours 1 P at 1.48 Å, 1 Zn at 2.00 Å
O ×8 at 0.3746 0.4273 0.8404; neighbours 1 P at 1.50 Å, 2 Zn at 2.05–2.20 Å
O ×8 at 0.8527 0.5060 0.0430; neighbours 2 P at 1.59 Å
Volume 100.9 Å³ per formula unit, formation energy -2067 kJ/mol

---

LaCeAl2O6
Space group Imm2 (No. 44), 20 atoms in the conventional cell
Cell: a = 5.319 Å, b = 7.510 Å, c = 5.342 Å
La ×2 at 0.5000 0.5000 0.9993; neighbours 12 O at 2.47–2.88 Å
Ce ×2 at 0.5000 0.0000 0.0013; neighbours 12 O at 2.45–2.89 Å
Al ×4 at 0.0000 0.7501 0.0000; neighbours 6 O at 1.89 Å
O ×2 at 0.0000 0.5000 0.0431; neighbours 2 Al at 1.89 Å, 2 Ce at 2.45–2.89 Å, 2 La at 2.67 Å
O ×2 at 0.0000 0.0000 0.9609; neighbours 2 Al at 1.89 Å, 2 La at 2.47–2.88 Å, 2 Ce at 2.67 Å
O ×8 at 0.7489 0.7712 0.2489; neighbours 2 Al at 1.89 Å, 2 Ce at 2.54–2.78 Å, 2 La at 2.55–2.77 Å
Volume 106.7 Å³ per formula unit, formation energy -3606 kJ/mol

---

K4Na4Mo5W3O24
Space group Pmm2 (No. 25), 40 atoms in the conventional cell
Cell: a = 7.767 Å, b = 7.785 Å, c = 7.763 Å
K ×4 at 0.7509 0.2525 0.2511; neighbours 12 O at 2.73–2.79 Å
Na ×4 at 0.7524 0.2570 0.7478; neighbours 12 O at 2.67–2.80 Å
Mo ×1 at 0.5000 0.5000 0.9981; neighbours 6 O at 1.92–1.99 Å
Mo ×1 at 0.5000 0.5000 0.5026; neighbours 6 O at 1.93–1.98 Å
Mo ×1 at 0.0000 0.0000 0.5024; neighbours 6 O at 1.92–1.99 Å
Mo ×1 at 0.0000 0.5000 0.9979; neighbours 6 O at 1.91–1.98 Å
Mo ×1 at 0.0000 0.5000 0.5023; neighbours 6 O at 1.93–1.97 Å
W ×1 at 0.5000 0.0000 0.9979; neighbours 6 O at 1.90–1.95 Å
W ×1 at 0.5000 0.0000 0.5029; neighbours 6 O at 1.91–1.97 Å
W ×1 at 0.0000 0.0000 0.9975; neighbours 6 O at 1.90–1.95 Å
O ×2 at 0.7487 0.0000 0.9959; neighbours 2 W at 1.93–1.95 Å, 2 Na at 2.78 Å, 2 K at 2.79 Å
O ×2 at 0.7463 0.0000 0.5044; neighbours 1 W at 1.91 Å, 1 Mo at 1.97 Å, 2 Na at 2.75 Å, 2 K at 2.78 Å
O ×2 at 0.7495 0.5000 0.9953; neighbours 2 Mo at 1.94 Å, 2 Na at 2.70 Å, 2 K at 2.77 Å
O ×2 at 0.7488 0.5000 0.5052; neighbours 2 Mo at 1.93–1.95 Å, 2 Na at 2.67 Å, 2 K at 2.76 Å
O ×2 at 0.5000 0.2442 0.9958; neighbours 1 W at 1.90 Å, 1 Mo at 1.99 Å, 2 Na at 2.75 Å, 2 K at 2.78 Å
O ×2 at 0.5000 0.2451 0.5050; neighbours 1 W at 1.91 Å, 1 Mo at 1.98 Å, 2 Na at 2.72 Å, 2 K at 2.77 Å
O ×2 at 0.0000 0.2451 0.9950; neighbours 1 W at 1.91 Å, 1 Mo at 1.98 Å, 2 Na at 2.72 Å, 2 K at 2.77 Å
O ×2 at 0.0000 0.2466 0.5048; neighbours 2 Mo at 1.92–1.97 Å, 2 Na at 2.70 Å, 2 K at 2.76 Å
O ×1 at 0.5000 0.0000 0.2490; neighbours 2 W at 1.95–1.97 Å, 4 K at 2.77 Å
O ×1 at 0.5000 0.0000 0.7515; neighbours 2 W at 1.91–1.93 Å, 4 Na at 2.80 Å
O ×1 at 0.5000 0.5000 0.2498; neighbours 2 Mo at 1.95 Å, 4 K at 2.74 Å
O ×1 at 0.5000 0.5000 0.7508; neighbours 2 Mo at 1.92 Å, 4 Na at 2.72 Å
O ×1 at 0.0000 0.0000 0.2455; neighbours 1 W at 1.93 Å, 1 Mo at 1.99 Å, 4 K at 2.76 Å
O ×1 at 0.0000 0.0000 0.7530; neighbours 1 W at 1.90 Å, 1 Mo at 1.95 Å, 4 Na at 2.78 Å
O ×1 at 0.0000 0.5000 0.2488; neighbours 2 Mo at 1.95–1.97 Å, 4 K at 2.73 Å
O ×1 at 0.0000 0.5000 0.7513; neighbours 2 Mo at 1.91–1.93 Å, 4 Na at 2.70 Å
Volume 469.4 Å³ per formula unit, formation energy -8493 kJ/mol

Relaxed crystal structures (±5 kJ/mol per atom)

### CsAlMo2O8
Space group P-3m1 (No. 164), 12 atoms in the conventional cell
Cell: a = 5.566 Å, c = 7.868 Å
Cs ×1 at 0.0000 0.0000 0.0000; neighbours 12 O at 3.22–3.26 Å
Al ×1 at 0.0000 0.0000 0.5000; neighbours 6 O at 1.88 Å
Mo ×2 at 0.3333 0.6667 0.7088; neighbours 4 O at 1.72–1.77 Å
O ×2 at 0.3333 0.6667 0.9277; neighbours 1 Mo at 1.72 Å, 3 Cs at 3.26 Å
O ×6 at 0.1582 0.3165 0.6402; neighbours 1 Mo at 1.77 Å, 1 Al at 1.88 Å, 1 Cs at 3.22 Å
Volume 211.1 Å³ per formula unit, formation energy -2769 kJ/mol
Same arrangement of atoms: KAlS2O8, CsScW2O8, CsFeMo2O8, RbScS2O8

---

### Li9Co5Mn2O16
Space group Pm (No. 6), 32 atoms in the conventional cell
Cell: a = 5.727 Å, b = 2.817 Å, c = 16.221 Å, β = 90.90 °
Li ×1 at 0.7543 0.5000 0.1178; neighbours 6 O at 1.98–2.42 Å
Li ×1 at 0.2524 0.5000 0.3714; neighbours 6 O at 1.91–2.26 Å
Li ×1 at 0.7506 0.5000 0.6285; neighbours 6 O at 2.04–2.11 Å
Li ×1 at 0.0117 0.0000 0.2417; neighbours 6 O at 2.00–2.37 Å
Li ×1 at 0.4952 0.0000 0.5070; neighbours 6 O at 2.00–2.13 Å
Li ×1 at 0.0015 0.0000 0.7514; neighbours 6 O at 2.02–2.11 Å
Li ×1 at 0.2529 0.5000 0.8719; neighbours 6 O at 1.98–2.12 Å
Li ×1 at 0.4917 0.0000 0.0045; neighbours 6 O at 1.96–2.24 Å
Li ×1 at 0.2415 0.5000 0.1219; neighbours 6 O at 2.00–2.14 Å
Mn ×1 at 0.0035 0.0000 0.9996; neighbours 6 O at 1.77–2.01 Å, 2 Mn at 2.82 Å
Mn ×1 at 0.7483 0.5000 0.3796; neighbours 6 O at 1.83–1.97 Å, 2 Mn at 2.82 Å
Co ×1 at 0.4867 0.0000 0.2332; neighbours 6 O at 1.76–2.47 Å
Co ×1 at 0.0011 0.0000 0.5056; neighbours 6 O at 1.90–1.92 Å
Co ×1 at 0.5007 0.0000 0.7497; neighbours 6 O at 1.90–1.92 Å
Co ×1 at 0.2499 0.5000 0.6277; neighbours 6 O at 1.91 Å
Co ×1 at 0.7500 0.5000 0.8717; neighbours 6 O at 1.91 Å
O ×1 at 0.7705 0.5000 0.9893; neighbours 1 Co at 1.91 Å, 2 Mn at 1.95 Å, 3 Li at 2.09–2.15 Å
O ×1 at 0.2573 0.5000 0.2535; neighbours 4 Li at 1.91–2.14 Å, 2 Co at 1.96 Å
O ×1 at 0.7735 0.5000 0.5009; neighbours 2 Co at 1.92 Å, 1 Mn at 1.97 Å, 3 Li at 2.08–2.13 Å
O ×1 at 0.9968 0.0000 0.1089; neighbours 1 Mn at 1.77 Å, 5 Li at 1.98–2.15 Å
O ×1 at 0.5287 0.0000 0.3848; neighbours 2 Mn at 1.89 Å, 3 Li at 2.00–2.13 Å, 1 Co at 2.47 Å
O ×1 at 0.0227 0.0000 0.6228; neighbours 3 Co at 1.90 Å, 3 Li at 2.09 Å
O ×1 at 0.2734 0.5000 0.7451; neighbours 3 Co at 1.91 Å, 3 Li at 2.06–2.10 Å
O ×1 at 0.5240 0.0000 0.8668; neighbours 3 Co at 1.90 Å, 3 Li at 2.10–2.24 Å
O ×1 at 0.7419 0.5000 0.2670; neighbours 1 Mn at 1.83 Å, 2 Co at 2.10 Å, 3 Li at 2.14–2.42 Å
O ×1 at 0.2261 0.5000 0.5100; neighbours 3 Co at 1.91 Å, 3 Li at 2.09–2.26 Å
O ×1 at 0.7276 0.5000 0.7540; neighbours 3 Co at 1.91 Å, 3 Li at 2.04–2.11 Å
O ×1 at 0.9788 0.0000 0.3874; neighbours 1 Co at 1.92 Å, 2 Mn at 1.93 Å, 3 Li at 2.13–2.37 Å
O ×1 at 0.4770 0.0000 0.6316; neighbours 3 Co at 1.92 Å, 3 Li at 2.03–2.11 Å
O ×1 at 0.9770 0.0000 0.8757; neighbours 2 Co at 1.92 Å, 1 Mn at 2.01 Å, 3 Li at 2.02–2.12 Å
O ×1 at 0.2244 0.5000 0.9936; neighbours 2 Mn at 1.90 Å, 4 Li at 1.98–2.09 Å
O ×1 at 0.5084 0.0000 0.1254; neighbours 1 Co at 1.76 Å, 5 Li at 1.96–2.08 Å
Volume 261.7 Å³ per formula unit, formation energy -5800 kJ/mol

---

### GdAl2
Space group Fd-3m (No. 227), 24 atoms in the conventional cell, origin choice 2
Cell: a = 7.873 Å
Gd ×8 at 0.6250 0.6250 0.6250; neighbours 12 Al at 3.26 Å, 4 Gd at 3.41 Å
Al ×16 at 0.7500 0.0000 0.7500; neighbours 6 Al at 2.78 Å, 6 Gd at 3.26 Å
Volume 61.0 Å³ per formula unit, formation energy -166 kJ/mol
Same arrangement of atoms: LuAl2, TbPt2, FeNi2, ZrMo2

---

### LiSnP4O12
Space group Cm (No. 8), 72 atoms in the conventional cell
Cell: a = 17.563 Å, b = 12.341 Å, c = 5.382 Å, β = 103.27 °
Li ×2 at 0.4060 0.0000 0.4725; neighbours 2 O at 1.81 Å
Li ×2 at 0.5921 0.0000 0.5288; neighbours 2 O at 1.81 Å
Sn ×4 at 0.2501 0.2500 0.0000; neighbours 6 O at 2.19–2.22 Å
P ×4 at 0.5781 0.7929 0.1712; neighbours 4 O at 1.46–1.60 Å
P ×4 at 0.8215 0.1168 0.5490; neighbours 4 O at 1.49–1.59 Å
P ×4 at 0.1788 0.8831 0.4511; neighbours 4 O at 1.49–1.59 Å
P ×4 at 0.4222 0.7930 0.8285; neighbours 4 O at 1.47–1.60 Å
O ×4 at 0.5002 0.7442 0.9995; neighbours 2 P at 1.58 Å
O ×4 at 0.8042 0.8779 0.2650; neighbours 1 P at 1.49 Å, 1 Sn at 2.19 Å
O ×4 at 0.3657 0.8142 0.9944; neighbours 1 P at 1.50 Å, 1 Sn at 2.19 Å
O ×4 at 0.5620 0.8799 0.3371; neighbours 1 P at 1.46 Å, 1 Li at 1.81 Å
O ×4 at 0.6042 0.6857 0.3353; neighbours 2 P at 1.56–1.60 Å
O ×2 at 0.8548 0.0000 0.6387; neighbours 2 P at 1.59 Å
O ×4 at 0.2452 0.1433 0.3291; neighbours 1 P at 1.50 Å, 1 Sn at 2.22 Å
O ×4 at 0.7552 0.8561 0.6713; neighbours 1 P at 1.50 Å, 1 Sn at 2.22 Å
O ×2 at 0.1453 0.0000 0.3619; neighbours 2 P at 1.59 Å
O ×4 at 0.3961 0.3142 0.6641; neighbours 2 P at 1.57–1.60 Å
O ×4 at 0.4382 0.8803 0.6631; neighbours 1 P at 1.47 Å, 1 Li at 1.81 Å
O ×4 at 0.6345 0.8146 0.0054; neighbours 1 P at 1.50 Å, 1 Sn at 2.19 Å
O ×4 at 0.1962 0.8778 0.7353; neighbours 1 P at 1.49 Å, 1 Sn at 2.19 Å
Volume 283.8 Å³ per formula unit, formation energy -3903 kJ/mol

---

### MoN2Cl5O
Space group Pnma (No. 62), 36 atoms in the conventional cell
Cell: a = 13.551 Å, b = 9.651 Å, c = 6.558 Å
Mo ×4 at 0.0842 0.7500 0.8142; neighbours 1 O at 1.66 Å, 5 Cl at 2.24–2.69 Å
N ×8 at 0.3638 0.4723 0.8039
Cl ×8 at 0.1080 0.5164 0.8034; neighbours 1 Mo at 2.28 Å
Cl ×4 at 0.4928 0.7500 0.9703; neighbours 1 Mo at 2.24 Å
Cl ×4 at 0.2566 0.7500 0.6120; neighbours 1 Mo at 2.69 Å
Cl ×4 at 0.2399 0.7500 0.0028; neighbours 1 Mo at 2.45 Å
O ×4 at 0.5046 0.7500 0.4936; neighbours 1 Mo at 1.66 Å
Volume 214.4 Å³ per formula unit, formation energy 396 kJ/mol

---

### CsErMo2O8
Space group C2/c (No. 15), 48 atoms in the conventional cell
Cell: a = 10.629 Å, b = 10.406 Å, c = 7.647 Å, β = 130.51 °
Cs ×4 at 0.0000 0.1933 0.2500; neighbours 14 O at 2.86–3.94 Å
Er ×4 at 0.0000 0.7688 0.2500; neighbours 8 O at 2.26–2.66 Å
Mo ×8 at 0.8066 0.5019 0.2672; neighbours 6 O at 1.74–2.37 Å
O ×8 at 0.8151 0.4286 0.0705; neighbours 2 Mo at 1.74–2.37 Å, 2 Cs at 2.86 Å
O ×8 at 0.2722 0.6582 0.3721; neighbours 1 Mo at 1.82 Å, 2 Er at 2.39–2.66 Å, 2 Cs at 3.13–3.94 Å
O ×8 at 0.0241 0.6083 0.4683; neighbours 2 Mo at 1.98–2.08 Å, 1 Er at 2.26 Å, 1 Cs at 3.11 Å
O ×8 at 0.6327 0.4225 0.2034; neighbours 1 Mo at 1.78 Å, 1 Er at 2.31 Å, 2 Cs at 3.02–3.27 Å
Volume 160.8 Å³ per formula unit, formation energy -2960 kJ/mol